Crystal structures (computed, ±0.05 eV/atom)

### Li2AgTl
Space group Fm-3m (No. 225), 16 atoms in the conventional cell
Cell: a = 6.431 Å
Li ×8; neighbours 4 Tl at 2.78 Å, 4 Ag at 2.78 Å
Tl ×4; neighbours 8 Li at 2.78 Å, 6 Ag at 3.22 Å
Ag ×4; neighbours 8 Li at 2.78 Å, 6 Tl at 3.22 Å
Volume 66.5 Å³ per formula unit, formation energy -0.229 eV/atom

---

### VOF
Space group R-3m (No. 166), 18 atoms in the conventional cell
Cell: a = 3.255 Å, c = 21.388 Å
V ×6; neighbours 4 O at 1.97–2.05 Å, 3 F at 2.16 Å
O ×6; neighbours 4 V at 1.97–2.05 Å
F ×6; neighbours 3 V at 2.16 Å
Volume 32.7 Å³ per formula unit, formation energy -2.720 eV/atom

---

### Zr3Ti3P2
Space group Pmm2 (No. 25), 8 atoms in the conventional cell
Cell: a = 3.498 Å, b = 3.729 Å, c = 11.445 Å
Zr ×1; neighbours 4 P at 2.66 Å, 6 Ti at 3.14 Å, 5 Zr at 3.43–3.73 Å
Zr ×1; neighbours 4 P at 2.65 Å, 6 Ti at 3.06–3.15 Å, 6 Zr at 3.50–4.05 Å
Zr ×1; neighbours 8 Ti at 2.83–3.01 Å, 7 Zr at 3.43–4.05 Å, 2 P at 3.49 Å
Ti ×1; neighbours 3 P at 2.51–2.53 Å, 6 Zr at 3.14 Å, 4 Ti at 3.50–3.73 Å
Ti ×1; neighbours 2 P at 2.47 Å, 5 Ti at 2.81–3.73 Å, 6 Zr at 2.83–3.06 Å
Ti ×1; neighbours 1 P at 2.56 Å, 5 Ti at 2.81–3.73 Å, 8 Zr at 3.01–3.15 Å
P ×1; neighbours 3 Ti at 2.51–2.56 Å, 4 Zr at 2.66 Å
P ×1; neighbours 3 Ti at 2.47–2.53 Å, 6 Zr at 2.65–3.49 Å
Volume 149.3 Å³ per formula unit, formation energy -0.599 eV/atom

---

### CdH2SO5
Space group P2_1/c (No. 14), 36 atoms in the conventional cell
Cell: a = 7.541 Å, b = 7.410 Å, c = 8.082 Å, β = 121.83 °
Cd ×4; neighbours 6 O at 2.24–2.39 Å
H ×4; neighbours 1 O at 0.99 Å
H ×4; neighbours 1 O at 0.99 Å
S ×4; neighbours 4 O at 1.46–1.49 Å
O ×4; neighbours 1 S at 1.47 Å, 1 Cd at 2.24 Å
O ×4; neighbours 1 S at 1.49 Å, 1 Cd at 2.25 Å
O ×4; neighbours 1 S at 1.48 Å, 1 Cd at 2.24 Å
O ×4; neighbours 1 S at 1.46 Å, 1 Cd at 2.31 Å
O ×4; neighbours 2 H at 0.99 Å, 2 Cd at 2.31–2.39 Å
Volume 95.9 Å³ per formula unit, formation energy -1.481 eV/atom


Crystal structures (±5 kJ/mol per atom)

CaAl2Si2O8
Space group P-1 (No. 2), 104 atoms in the conventional cell
Cell: a = 8.147 Å, b = 12.849 Å, c = 12.864 Å, α = 85.74 °, β = 81.26 °, γ = 88.67 °
Ca ×2 at 0.6829 0.4993 0.0794; neighbours 7 O at 2.29–2.89 Å
Ca ×2 at 0.2338 0.4624 0.5395; neighbours 7 O at 2.33–2.80 Å
Ca ×2 at 0.7269 0.9670 0.5418; neighbours 7 O at 2.33–2.73 Å
Ca ×2 at 0.1746 0.0144 0.0876; neighbours 7 O at 2.29–3.10 Å
Al ×2 at 0.0019 0.6223 0.1829; neighbours 4 O at 1.71–1.77 Å
Al ×2 at 0.0078 0.1291 0.6714; neighbours 4 O at 1.72–1.76 Å
Al ×2 at 0.6035 0.1598 0.3886; neighbours 4 O at 1.70–1.77 Å
Al ×2 at 0.6137 0.6652 0.8879; neighbours 4 O at 1.72–1.77 Å
Al ×2 at 0.1268 0.8154 0.8827; neighbours 4 O at 1.70–1.77 Å
Al ×2 at 0.1125 0.3141 0.3787; neighbours 4 O at 1.69–1.77 Å
Al ×2 at 0.4667 0.1125 0.8499; neighbours 4 O at 1.70–1.76 Å
Al ×2 at 0.5233 0.3903 0.6684; neighbours 4 O at 1.73–1.77 Å
Si ×2 at 0.3946 0.6788 0.1102; neighbours 4 O at 1.59–1.65 Å
Si ×2 at 0.3928 0.1850 0.6135; neighbours 4 O at 1.58–1.65 Å
Si ×2 at 0.9825 0.1025 0.3348; neighbours 4 O at 1.61–1.64 Å
Si ×2 at 0.9774 0.6065 0.8529; neighbours 4 O at 1.59–1.63 Å
Si ×2 at 0.5158 0.8830 0.8122; neighbours 4 O at 1.59–1.64 Å
Si ×2 at 0.4970 0.3781 0.3276; neighbours 4 O at 1.60–1.64 Å
Si ×2 at 0.0947 0.1589 0.8959; neighbours 4 O at 1.59–1.65 Å
Si ×2 at 0.0971 0.6548 0.3962; neighbours 4 O at 1.59–1.64 Å
O ×2 at 0.5080 0.6278 0.1956; neighbours 1 Si at 1.63 Å, 1 Al at 1.73 Å, 1 Ca at 2.57 Å
O ×2 at 0.4514 0.1432 0.7206; neighbours 1 Si at 1.58 Å, 1 Al at 1.70 Å
O ×2 at 0.9532 0.6377 0.7344; neighbours 1 Si at 1.59 Å, 1 Al at 1.69 Å
O ×2 at 0.9946 0.1250 0.2090; neighbours 1 Si at 1.61 Å, 1 Al at 1.77 Å, 1 Ca at 2.48 Å
O ×2 at 0.4879 0.3957 0.2022; neighbours 1 Si at 1.63 Å, 1 Al at 1.76 Å, 1 Ca at 2.41 Å
O ×2 at 0.5351 0.8974 0.6831; neighbours 1 Si at 1.64 Å, 1 Al at 1.77 Å, 1 Ca at 2.35 Å
O ×2 at 0.0261 0.3919 0.6776; neighbours 1 Si at 1.63 Å, 1 Al at 1.77 Å, 1 Ca at 2.40 Å
O ×2 at 0.9907 0.8942 0.1932; neighbours 1 Si at 1.63 Å, 1 Al at 1.75 Å, 1 Ca at 2.38 Å
O ×2 at 0.4118 0.8035 0.0964; neighbours 1 Si at 1.61 Å, 1 Al at 1.73 Å
O ×2 at 0.4090 0.3116 0.6010; neighbours 1 Si at 1.63 Å, 1 Al at 1.75 Å, 1 Ca at 2.53 Å
O ×2 at 0.9085 0.8213 0.6091; neighbours 1 Si at 1.61 Å, 1 Al at 1.75 Å, 1 Ca at 2.54 Å
O ×2 at 0.8965 0.3190 0.1028; neighbours 1 Si at 1.61 Å, 1 Al at 1.73 Å, 1 Ca at 2.89 Å
O ×2 at 0.3570 0.2044 0.1490; neighbours 1 Si at 1.61 Å, 1 Al at 1.72 Å, 1 Ca at 3.10 Å
O ×2 at 0.2072 0.3979 0.0765; neighbours 1 Si at 1.63 Å, 1 Al at 1.76 Å, 1 Ca at 2.38 Å
O ×2 at 0.6284 0.2894 0.3530; neighbours 1 Si at 1.60 Å, 1 Al at 1.70 Å
O ×2 at 0.8723 0.2242 0.6342; neighbours 1 Si at 1.59 Å, 1 Al at 1.72 Å
O ×2 at 0.8783 0.7201 0.1346; neighbours 1 Si at 1.59 Å, 1 Al at 1.73 Å
O ×2 at 0.2077 0.6421 0.1384; neighbours 1 Si at 1.59 Å, 1 Al at 1.71 Å
O ×2 at 0.2065 0.1498 0.6021; neighbours 1 Si at 1.63 Å, 1 Al at 1.74 Å, 1 Ca at 2.46 Å
O ×2 at 0.6877 0.6457 0.6086; neighbours 1 Si at 1.62 Å, 1 Al at 1.75 Å, 1 Ca at 2.44 Å
O ×2 at 0.6727 0.1454 0.1460; neighbours 1 Si at 1.59 Å, 1 Al at 1.70 Å
O ×2 at 0.9674 0.1230 0.0039; neighbours 1 Si at 1.65 Å, 1 Al at 1.77 Å, 2 Ca at 2.49–2.58 Å
O ×2 at 0.0007 0.6229 0.5149; neighbours 1 Si at 1.64 Å, 1 Al at 1.77 Å, 2 Ca at 2.44–2.80 Å
O ×2 at 0.5032 0.1247 0.5172; neighbours 1 Si at 1.65 Å, 1 Al at 1.76 Å, 2 Ca at 2.48–2.73 Å
O ×2 at 0.4754 0.6228 0.0024; neighbours 1 Si at 1.65 Å, 1 Al at 1.77 Å, 2 Ca at 2.45–2.55 Å
O ×2 at 0.5705 0.9908 0.8568; neighbours 1 Si at 1.63 Å, 1 Al at 1.76 Å, 1 Ca at 2.29 Å
O ×2 at 0.5624 0.4864 0.3662; neighbours 1 Si at 1.64 Å, 1 Al at 1.77 Å, 1 Ca at 2.33 Å
O ×2 at 0.0666 0.9888 0.3632; neighbours 1 Si at 1.64 Å, 1 Al at 1.76 Å, 1 Ca at 2.33 Å
O ×2 at 0.0670 0.4919 0.8614; neighbours 1 Si at 1.63 Å, 1 Al at 1.75 Å, 1 Ca at 2.29 Å
O ×2 at 0.2651 0.1002 0.9209; neighbours 1 Si at 1.63 Å, 1 Al at 1.76 Å, 1 Ca at 2.36 Å
O ×2 at 0.2722 0.5927 0.3933; neighbours 1 Si at 1.62 Å, 1 Al at 1.74 Å, 1 Ca at 2.41 Å
O ×2 at 0.7918 0.0942 0.3928; neighbours 1 Si at 1.62 Å, 1 Al at 1.74 Å, 1 Ca at 2.43 Å
Volume 165.9 Å³ per formula unit, formation energy -4267 kJ/mol

Y2RhAg
Space group P4/mmm (No. 123), 4 atoms in the conventional cell
Cell: a = 4.947 Å, c = 3.490 Å
Y ×2 at 0.5000 0.0000 0.5000; neighbours 4 Rh at 3.03 Å, 4 Ag at 3.03 Å, 6 Y at 3.49 Å
Ag ×1 at 0.0000 0.0000 0.0000; neighbours 8 Y at 3.03 Å, 2 Ag at 3.49 Å, 4 Rh at 3.50 Å
Rh ×1 at 0.5000 0.5000 0.0000; neighbours 8 Y at 3.03 Å, 2 Rh at 3.49 Å, 4 Ag at 3.50 Å
Volume 85.4 Å³ per formula unit, formation energy -207 kJ/mol
Same arrangement of atoms: Y2RhPd, Nb2CrRe, ZrTaOs2, Ti2MnCu